## Crystal structures (computed, ±0.05 eV per atom)

BeH2SeO4
Space group P2_12_12_1 (No. 19), 32 atoms in the conventional cell
Cell: a = 5.545 Å, b = 7.483 Å, c = 7.778 Å
Be ×4 at 0.6123 0.7614 0.2668; neighbours 4 O at 1.61–1.64 Å
H ×4 at 0.6330 0.4081 0.9411; neighbours 1 O at 0.99 Å
H ×4 at 0.7294 0.4621 0.3133; neighbours 1 O at 0.98 Å
Se ×4 at 0.7049 0.9161 0.9219; neighbours 3 O at 1.69 Å
O ×4 at 0.5922 0.9137 0.4151; neighbours 1 Be at 1.63 Å, 1 Se at 1.70 Å
O ×4 at 0.6665 0.2319 0.2853; neighbours 1 Be at 1.61 Å, 1 Se at 1.69 Å
O ×4 at 0.7120 0.1717 0.6129; neighbours 1 Be at 1.62 Å, 1 Se at 1.69 Å
O ×4 at 0.7329 0.5845 0.3578; neighbours 2 H at 0.98 Å, 1 Be at 1.64 Å
Volume 80.7 Å³ per formula unit, formation energy -12.50 eV per formula unit

Sc4Co
Space group I-42d (No. 122), 20 atoms in the conventional cell
Cell: a = 7.727 Å, c = 7.482 Å
Sc ×16 at 0.5085 0.1974 0.9173; neighbours 2 Co at 2.42–2.92 Å, 12 Sc at 3.05–4.04 Å
Co ×4 at 0.0000 0.5000 0.7500; neighbours 8 Sc at 2.42–2.92 Å
Volume 111.7 Å³ per formula unit, formation energy -0.40 eV per formula unit

K2NaPdF6
Space group I4/mmm (No. 139), 20 atoms in the conventional cell
Cell: a = 5.816 Å, c = 8.654 Å
K ×4 at 0.5000 0.0000 0.7500; neighbours 12 F at 2.91–2.99 Å
Na ×2 at 0.0000 0.0000 0.5000; neighbours 6 F at 2.18 Å
Pd ×2 at 0.5000 0.5000 0.5000; neighbours 6 F at 1.93–2.14 Å
F ×8 at 0.2651 0.7349 0.5000; neighbours 1 Pd at 1.93 Å, 1 Na at 2.18 Å, 4 K at 2.99 Å
F ×4 at 0.5000 0.5000 0.7475; neighbours 1 Pd at 2.14 Å, 1 Na at 2.18 Å, 4 K at 2.91 Å
Volume 146.4 Å³ per formula unit, formation energy -24.06 eV per formula unit

Li3BO3
Space group P2_1/c (No. 14), 28 atoms in the conventional cell
Cell: a = 3.226 Å, b = 9.112 Å, c = 8.254 Å, β = 100.93 °
Li ×4 at 0.9908 0.7677 0.5167; neighbours 5 O at 1.94–2.43 Å
Li ×4 at 0.7754 0.5236 0.6121; neighbours 4 O at 1.92–1.94 Å
Li ×4 at 0.4082 0.5727 0.8674; neighbours 4 O at 1.94–1.99 Å
B ×4 at 0.6979 0.8139 0.7542; neighbours 3 O at 1.37–1.39 Å
O ×4 at 0.5265 0.8625 0.5985; neighbours 1 B at 1.37 Å, 4 Li at 1.94–1.96 Å
O ×4 at 0.7277 0.9066 0.8883; neighbours 1 B at 1.38 Å, 4 Li at 1.93–2.01 Å
O ×4 at 0.8645 0.6734 0.7786; neighbours 1 B at 1.39 Å, 5 Li at 1.92–2.43 Å
Volume 59.6 Å³ per formula unit, formation energy -17.70 eV per formula unit

Mg2Cu
Space group I4/mcm (No. 140), 12 atoms in the conventional cell
Cell: a = 6.408 Å, c = 5.241 Å
Mg ×8 at 0.1691 0.6691 0.0000; neighbours 4 Cu at 2.72 Å, 11 Mg at 3.00–3.40 Å
Cu ×4 at 0.0000 0.0000 0.2500; neighbours 2 Cu at 2.62 Å, 8 Mg at 2.72 Å
Volume 53.8 Å³ per formula unit, formation energy -0.27 eV per formula unit

Mo3H12C4NO10
Space group P-1 (No. 2), 60 atoms in the conventional cell
Cell: a = 8.757 Å, b = 9.001 Å, c = 9.990 Å, α = 65.35 °, β = 67.51 °, γ = 68.82 °
Mo ×2 at 0.8614 0.2079 0.1159; neighbours 6 O at 1.68–2.33 Å
Mo ×2 at 0.1555 0.8544 0.1773; neighbours 6 O at 1.68–2.31 Å
Mo ×2 at 0.2095 0.1463 0.8415; neighbours 6 O at 1.68–2.32 Å
H ×2 at 0.6874 0.5915 0.9204; neighbours 1 C at 1.09 Å
H ×2 at 0.9726 0.6543 0.5368; neighbours 1 C at 1.09 Å
H ×2 at 0.5955 0.9856 0.6207; neighbours 1 C at 1.09 Å
H ×2 at 0.9355 0.5155 0.7307; neighbours 1 C at 1.09 Å
H ×2 at 0.5429 0.7934 0.8743; neighbours 1 C at 1.09 Å
H ×2 at 0.7756 0.9270 0.4727; neighbours 1 C at 1.09 Å
H ×2 at 0.9972 0.7042 0.6814; neighbours 1 C at 1.09 Å
H ×2 at 0.7029 0.6686 0.5304; neighbours 1 C at 1.09 Å
H ×2 at 0.7499 0.7773 0.8794; neighbours 1 C at 1.09 Å
H ×2 at 0.5150 0.7389 0.6650; neighbours 1 C at 1.09 Å
H ×2 at 0.6504 0.5356 0.7244; neighbours 1 C at 1.09 Å
H ×2 at 0.8050 0.9696 0.6193; neighbours 1 C at 1.09 Å
C ×2 at 0.6755 0.7241 0.8535; neighbours 3 H at 1.09 Å, 1 N at 1.49 Å
C ×2 at 0.9265 0.6457 0.6568; neighbours 3 H at 1.09 Å, 1 N at 1.49 Å
C ×2 at 0.7287 0.9192 0.5926; neighbours 3 H at 1.09 Å, 1 N at 1.49 Å
C ×2 at 0.6456 0.6646 0.6489; neighbours 3 H at 1.09 Å, 1 N at 1.49 Å
N ×2 at 0.7439 0.7384 0.6881; neighbours 4 C at 1.49 Å
O ×1 at 0.0000 0.0000 0.0000; neighbours 6 Mo at 2.31–2.33 Å
O ×2 at 0.0095 0.0637 0.2331; neighbours 2 Mo at 1.85–2.02 Å
O ×2 at 0.2944 0.9903 0.0235; neighbours 2 Mo at 1.85–2.00 Å
O ×2 at 0.0696 0.2846 0.9546; neighbours 2 Mo at 1.83–2.03 Å
O ×2 at 0.2180 0.7032 0.0735; neighbours 2 Mo at 1.85–2.01 Å
O ×2 at 0.9339 0.7862 0.2818; neighbours 2 Mo at 1.86–2.00 Å
O ×2 at 0.7092 0.0740 0.2063; neighbours 2 Mo at 1.84–2.04 Å
O ×2 at 0.7644 0.3703 0.1853; neighbours 1 Mo at 1.68 Å
O ×2 at 0.2499 0.7521 0.3206; neighbours 1 Mo at 1.68 Å
O ×2 at 0.3745 0.2337 0.7251; neighbours 1 Mo at 1.68 Å
O ×1 at 0.5000 0.5000 0.5000
Volume 320.9 Å³ per formula unit, formation energy -26.63 eV per formula unit

Ca4HfN4
Space group P-1 (No. 2), 18 atoms in the conventional cell
Cell: a = 6.095 Å, b = 6.099 Å, c = 9.256 Å, α = 84.98 °, β = 70.92 °, γ = 68.57 °
Ca ×2 at 0.8105 0.7336 0.8069; neighbours 4 N at 2.38–2.47 Å
Ca ×2 at 0.2364 0.7537 0.0074; neighbours 4 N at 2.38–2.49 Å
Ca ×2 at 0.0495 0.7364 0.4249; neighbours 5 N at 2.46–2.57 Å
Ca ×2 at 0.5409 0.2466 0.4032; neighbours 5 N at 2.48–2.61 Å
Hf ×2 at 0.6058 0.7191 0.2369; neighbours 4 N at 2.05–2.09 Å
N ×2 at 0.3144 0.9845 0.3855; neighbours 1 Hf at 2.09 Å, 5 Ca at 2.47–2.52 Å
N ×2 at 0.8051 0.8472 0.0479; neighbours 1 Hf at 2.05 Å, 3 Ca at 2.38 Å
N ×2 at 0.4238 0.5119 0.1979; neighbours 1 Hf at 2.08 Å, 5 Ca at 2.43–2.57 Å
N ×2 at 0.1966 0.4879 0.6224; neighbours 1 Hf at 2.09 Å, 5 Ca at 2.44–2.61 Å
Volume 151.3 Å³ per formula unit, formation energy -11.10 eV per formula unit

CoYb2MnO6
Space group P2_1/c (No. 14), 20 atoms in the conventional cell
Cell: a = 5.158 Å, b = 5.546 Å, c = 8.805 Å, β = 124.94 °
Yb ×4 at 0.7721 0.4221 0.2511; neighbours 9 O at 2.21–3.11 Å
Mn ×2 at 0.5000 0.5000 0.5000; neighbours 6 O at 1.89–2.05 Å
Co ×2 at 0.0000 0.5000 0.0000; neighbours 6 O at 1.92–1.96 Å
O ×4 at 0.6385 0.0375 0.2497; neighbours 1 Mn at 1.89 Å, 1 Co at 1.92 Å, 3 Yb at 2.21–3.11 Å
O ×4 at 0.8706 0.1980 0.0532; neighbours 1 Co at 1.96 Å, 1 Mn at 2.01 Å, 3 Yb at 2.25–2.50 Å
O ×4 at 0.7507 0.8140 0.5556; neighbours 1 Co at 1.92 Å, 1 Mn at 2.05 Å, 3 Yb at 2.21–2.57 Å
Volume 103.2 Å³ per formula unit, formation energy -26.90 eV per formula unit